## Lowest-energy products of mixtures of solids, 0 K (computed)

Tb2Se3 + Sc = ScSe + 2 TbSe   -95 ± 20 kJ/mol
2 AsCl3 + 9 Pd = 2 Pd3As + 3 PdCl2   -215 ± 30 kJ/mol
2 BiCl3 + 3 Ca = 2 Bi + 3 CaCl2   -1626 ± 20 kJ/mol
HgO + CeO2: no products of lower energy found
EuBr2 + Ac: no products of lower energy found
ZrSe2 + HfSe2: no products of lower energy found

* * *

ReF7 + SbF5: no products of lower energy found

Tl2O3 + ZrO2: no products of lower energy found

CdI2 + BaI2: no products of lower energy found

HgTe + Sc2Te3: no products of lower energy found

* * *

Y2Te3 + Cu: no products of lower energy found
HgI2 + CrI3: no products of lower energy found
3 PbS2 + 4 Gd -> 3 Pb + 2 Gd2S3   -2044 ± 40 kJ/mol
VCl5 + 3 Ag -> 3 AgCl + VCl2   -248 ± 17 kJ/mol
Bi2Te3 + 6 Rb -> 2 Bi + 3 Rb2Te   -935 ± 40 kJ/mol
3 PbI2 + 2 Ho -> 3 Pb + 2 HoI3   -637 ± 20 kJ/mol